# Lowest-energy products of mixtures of solids, 0 K (calculated, from a machine-learned potential)

Tm2Te3 + 2 La -> Tm + 2 LaTe + TmTe   -211 ± 30 kJ/mol
8 As2Te3 + 15 Cr -> 16 As + 3 Cr5Te8   -1289 ± 150 kJ/mol
CoF2 + ThF4: no products of lower energy found
4 Cs2Te + 2 PtTe -> 2 Pt + Cs5Te3 + 3 CsTe   -23 ± 60 kJ/mol
CuO + Be -> Cu + BeO   -455 ± 6 kJ/mol
9 SbCl5 + 9 Nb -> 2 Sb + 3 Nb3Cl8 + 7 SbCl3   -3359 ± 80 kJ/mol
3 Na2Se + 5 FeSe -> Fe + 2 Na3Fe2Se4   -133 ± 70 kJ/mol
2 CuTe + MnTe -> Cu2Te + MnTe2   -8 ± 17 kJ/mol
ZrSe2 + 5 Pd -> 2 PdSe + ZrPd3   -51 ± 30 kJ/mol
HgTe + Mg -> Hg + MgTe   -168 ± 11 kJ/mol